## Crystal structures (computed, machine-learned potential, ±0.03 eV per atom)

### TeO2
Space group P2_12_12_1 (No. 19), 12 atoms in the conventional cell
Cell: a = 4.686 Å, b = 4.855 Å, c = 7.607 Å
Te ×4 at 0.7253 0.0267 0.8763; neighbours 4 O at 1.88–2.11 Å
O ×4 at 0.5227 0.6277 0.4408; neighbours 2 Te at 1.88–2.11 Å
O ×4 at 0.3969 0.7457 0.8124; neighbours 2 Te at 1.88–2.11 Å
Volume 43.3 Å³ per formula unit, formation energy -3.37 eV per formula unit

### TeO3
Space group Pna2_1 (No. 33), 32 atoms in the conventional cell
Cell: a = 9.492 Å, b = 7.900 Å, c = 4.982 Å
Te ×4 at 0.4101 0.8803 0.1933; neighbours 6 O at 1.87–1.97 Å
Te ×4 at 0.1260 0.9711 0.9805; neighbours 6 O at 1.90–1.94 Å
O ×4 at 0.0651 0.7487 0.0827; neighbours 2 Te at 1.87–1.92 Å
O ×4 at 0.0292 0.9242 0.6529; neighbours 2 Te at 1.90 Å
O ×4 at 0.2943 0.8583 0.8674; neighbours 2 Te at 1.91–1.97 Å
O ×4 at 0.8191 0.8138 0.3480; neighbours 2 Te at 1.90–1.92 Å
O ×4 at 0.5018 0.9280 0.5242; neighbours 2 Te at 1.90–1.92 Å
O ×4 at 0.2442 0.0053 0.2942; neighbours 2 Te at 1.93–1.94 Å
Volume 46.7 Å³ per formula unit, formation energy -3.74 eV per formula unit

### Te2O5
Space group P2_1 (No. 4), 14 atoms in the conventional cell
Cell: a = 5.356 Å, b = 4.668 Å, c = 7.912 Å, β = 104.94 °
Te ×2 at 0.6420 0.1159 0.8823; neighbours 4 O at 1.87–2.08 Å
Te ×2 at 0.7574 0.5045 0.5126; neighbours 6 O at 1.85–1.95 Å
O ×2 at 0.3701 0.9658 0.0062; neighbours 2 Te at 1.87–2.08 Å
O ×2 at 0.1583 0.8242 0.2718; neighbours 2 Te at 1.85–2.06 Å
O ×2 at 0.3372 0.2056 0.7048; neighbours 2 Te at 1.91 Å
O ×2 at 0.4635 0.2672 0.4007; neighbours 2 Te at 1.94 Å
O ×2 at 0.9646 0.2653 0.4055; neighbours 2 Te at 1.90–1.92 Å
Volume 95.6 Å³ per formula unit, formation energy -7.41 eV per formula unit

### TeO2
Space group P-1 (No. 2), 12 atoms in the conventional cell
Cell: a = 4.236 Å, b = 5.257 Å, c = 8.546 Å, α = 91.13 °, β = 92.17 °, γ = 98.11 °
Te ×2 at 0.3740 0.7395 0.5760; neighbours 4 O at 1.89–2.13 Å
Te ×2 at 0.3623 0.2333 0.9230; neighbours 4 O at 1.89–2.13 Å
O ×2 at 0.2383 0.8914 0.0311; neighbours 2 Te at 1.93–2.05 Å
O ×2 at 0.2330 0.3876 0.4690; neighbours 2 Te at 1.93–2.05 Å
O ×2 at 0.3240 0.9035 0.3841; neighbours 2 Te at 1.89–2.13 Å
O ×2 at 0.3406 0.4137 0.1145; neighbours 2 Te at 1.89–2.13 Å
Volume 47.1 Å³ per formula unit, formation energy -3.27 eV per formula unit

---

## Crystal structure (±0.7 kcal/mol per atom)

TeO3
Space group P6_3/mmc (No. 194), 8 atoms in the conventional cell
Cell: a = 3.693 Å, c = 11.077 Å
Te ×2 at 0.3333 0.6667 0.2500; neighbours 5 O at 1.77–2.13 Å
O ×4 at 0.6667 0.3333 0.9097; neighbours 1 Te at 1.77 Å
O ×2 at 0.0000 0.0000 0.7500; neighbours 3 Te at 2.13 Å
Volume 65.4 Å³ per formula unit, formation energy -10 kcal/mol